## Crystal structures (computed, ±0.7 kcal/mol per atom)

### Ce2Dy2O7
Space group Pmma (No. 51), 22 atoms in the conventional cell
Cell: a = 7.668 Å, b = 3.727 Å, c = 10.781 Å
Ce ×2 at 0.2500 0.0000 0.7466
Ce ×2 at 0.5000 0.5000 0.0000
Dy ×2 at 0.2500 0.0000 0.2305
Dy ×2 at 0.5000 0.5000 0.5000
O ×2 at 0.2500 0.5000 0.6090
O ×4 at 0.4591 0.0000 0.3743
O ×2 at 0.2500 0.5000 0.1257
O ×2 at 0.7500 0.5000 0.1335
O ×4 at 0.5099 0.0000 0.1230
Volume 154.0 Å³ per formula unit, formation energy -962 kcal/mol

---

### Ce3Dy2O9
Space group I-4m2 (No. 119), 28 atoms in the conventional cell
Cell: a = 3.814 Å, c = 26.837 Å
Ce ×4 at 0.0000 0.5000 0.6494
Ce ×2 at 0.5000 0.0000 0.7500
Dy ×4 at 0.5000 0.0000 0.9447
O ×4 at 0.0000 0.0000 0.6045
O ×4 at 0.5000 0.5000 0.6950
O ×4 at 0.0000 0.0000 0.9085
O ×2 at 0.0000 0.0000 0.5000
O ×4 at 0.0000 0.0000 0.7040
Volume 195.2 Å³ per formula unit, formation energy -1221 kcal/mol